# Relaxed crystal structures (calculated, ±0.05 eV per atom)

### BaAu2F8
Space group I-4 (No. 82), 44 atoms in the conventional cell
Cell: a = 9.702 Å, c = 7.455 Å
Ba ×2 at 0.0000 0.0000 0.0000; neighbours 12 F at 2.75–3.02 Å
Ba ×2 at 0.0000 0.5000 0.7500; neighbours 12 F at 2.57–3.34 Å
Au ×8 at 0.2790 0.6609 0.1252; neighbours 4 F at 1.90–1.92 Å
F ×8 at 0.8426 0.7574 0.9656; neighbours 1 Au at 1.92 Å, 2 Ba at 2.82–3.34 Å
F ×8 at 0.2786 0.4523 0.7783; neighbours 1 Au at 1.92 Å, 2 Ba at 2.75–3.02 Å
F ×8 at 0.1001 0.3946 0.4618; neighbours 1 Au at 1.90 Å, 1 Ba at 2.57 Å
F ×8 at 0.6765 0.5194 0.2123; neighbours 1 Au at 1.92 Å, 1 Ba at 2.75 Å
Volume 175.4 Å³ per formula unit, formation energy -21.67 eV per formula unit
Same arrangement of atoms: BaBr2F8

### BaGdAuSe3
Space group Cmcm (No. 63), 24 atoms in the conventional cell
Cell: a = 4.203 Å, b = 14.080 Å, c = 10.638 Å
Ba ×4 at 0.5000 0.2475 0.7500; neighbours 8 Se at 3.21–3.57 Å
Gd ×4 at 0.5000 0.0000 0.0000; neighbours 6 Se at 2.89–2.93 Å
Au ×4 at 0.5000 0.4655 0.2500; neighbours 4 Se at 2.58–2.65 Å
Se ×4 at 0.0000 0.4200 0.7500; neighbours 2 Au at 2.65 Å, 2 Gd at 2.89 Å, 2 Ba at 3.21 Å
Se ×8 at 0.5000 0.3605 0.0509; neighbours 1 Au at 2.58 Å, 2 Gd at 2.93 Å, 3 Ba at 3.35–3.57 Å
Volume 157.4 Å³ per formula unit, formation energy -10.37 eV per formula unit

### BaAu2Ge2
Space group I4/mmm (No. 139), 10 atoms in the conventional cell
Cell: a = 4.588 Å, c = 10.445 Å
Ba ×2 at 0.5000 0.5000 0.5000; neighbours 8 Au at 3.48 Å, 10 Ge at 3.50–3.92 Å, 4 Ba at 4.59 Å
Ge ×4 at 0.5000 0.5000 0.1246; neighbours 1 Ge at 2.60 Å, 4 Au at 2.64 Å, 5 Ba at 3.50–3.92 Å
Au ×4 at 0.0000 0.5000 0.2500; neighbours 4 Ge at 2.64 Å, 4 Au at 3.24 Å, 4 Ba at 3.48 Å
Volume 109.9 Å³ per formula unit, formation energy -2.36 eV per formula unit
Same arrangement of atoms: DyNi2Si2, PrCu2Si2, ThFe2Si2, NpFe2Si2

### BaAu5Ge2
Space group Pnma (No. 62), 32 atoms in the conventional cell
Cell: a = 8.934 Å, b = 7.062 Å, c = 10.414 Å
Ba ×4 at 0.7311 0.2500 0.8910; neighbours 14 Au at 3.44–3.67 Å, 7 Ge at 3.55–4.01 Å, 2 Ba at 5.35 Å
Ge ×4 at 0.5569 0.2500 0.3856; neighbours 8 Au at 2.52–2.87 Å, 3 Ba at 3.73–4.01 Å
Ge ×4 at 0.8406 0.2500 0.5476; neighbours 5 Au at 2.47–2.69 Å, 4 Ba at 3.55–3.94 Å
Au ×8 at 0.5950 0.0506 0.6126; neighbours 3 Ge at 2.52–2.77 Å, 5 Au at 2.82–3.01 Å, 3 Ba at 3.44–3.54 Å
Au ×8 at 0.5929 0.0418 0.1660; neighbours 2 Ge at 2.47–2.74 Å, 5 Au at 2.81–2.94 Å, 3 Ba at 3.45–3.60 Å
Au ×4 at 0.8267 0.2500 0.3067; neighbours 3 Ge at 2.51–2.87 Å, 6 Au at 2.81–3.01 Å, 2 Ba at 3.67 Å
Volume 164.2 Å³ per formula unit, formation energy -2.51 eV per formula unit

### Ba4Au3Ge20
Space group Pm-3n (No. 223), 54 atoms in the conventional cell
Cell: a = 10.756 Å
Ba ×2 at 0.5000 0.5000 0.5000; neighbours 20 Ge at 3.41–3.56 Å
Ba ×6 at 0.7500 0.0000 0.5000; neighbours 20 Ge at 3.61–4.16 Å, 4 Au at 3.80 Å
Ge ×16 at 0.6830 0.6830 0.6830; neighbours 4 Ge at 2.49 Å, 4 Ba at 3.41–4.00 Å
Ge ×24 at 0.5000 0.8092 0.6176; neighbours 3 Ge at 2.49–2.53 Å, 1 Au at 2.50 Å, 4 Ba at 3.56–4.16 Å
Au ×6 at 0.7500 0.5000 0.0000; neighbours 4 Ge at 2.50 Å, 4 Ba at 3.80 Å
Volume 622.2 Å³ per formula unit, formation energy -9.17 eV per formula unit

### KBaAu2
Space group Amm2 (No. 38), 8 atoms in the conventional cell
Cell: a = 3.972 Å, b = 7.460 Å, c = 8.009 Å
K ×2 at 0.5000 0.5000 0.6040; neighbours 8 Au at 3.32–3.48 Å, 4 Ba at 3.65–4.36 Å, 2 K at 3.97 Å
Ba ×2 at 0.5000 0.0000 0.6482; neighbours 8 Au at 3.34–3.46 Å, 4 K at 3.65–4.36 Å, 2 Ba at 3.97 Å
Au ×4 at 0.0000 0.2066 0.3739; neighbours 1 Au at 3.08 Å, 4 K at 3.32–3.48 Å, 4 Ba at 3.34–3.46 Å
Volume 118.7 Å³ per formula unit, formation energy -1.43 eV per formula unit

### NaBa4AuO8
Space group C2/m (No. 12), 28 atoms in the conventional cell
Cell: a = 8.504 Å, b = 8.078 Å, c = 7.057 Å, β = 108.19 °
Ba ×8 at 0.6886 0.7513 0.7296; neighbours 10 O at 2.71–3.59 Å
Na ×2 at 0.5000 0.0000 0.0000; neighbours 6 O at 2.07–2.76 Å
Au ×2 at 0.0000 0.0000 0.0000; neighbours 4 O at 1.96–1.99 Å
O ×4 at 0.1749 0.0000 0.4579; neighbours 1 O at 1.53 Å, 6 Ba at 2.77–3.59 Å
O ×4 at 0.3550 0.0000 0.5913; neighbours 1 O at 1.53 Å, 1 Na at 2.76 Å, 6 Ba at 2.82–3.36 Å
O ×4 at 0.5000 0.7432 0.0000; neighbours 1 Au at 1.96 Å, 1 Na at 2.07 Å, 4 Ba at 2.74–2.85 Å
O ×4 at 0.7655 0.0000 0.0003; neighbours 1 Au at 1.99 Å, 1 Na at 2.26 Å, 4 Ba at 2.71–2.73 Å
Volume 230.3 Å³ per formula unit, formation energy -28.22 eV per formula unit

### BaAuO2
Space group P4/mmm (No. 123), 4 atoms in the conventional cell
Cell: a = 4.263 Å, c = 3.651 Å
Ba ×1 at 0.0000 0.0000 0.5000; neighbours 8 O at 2.81 Å
Au ×1 at 0.5000 0.5000 0.0000; neighbours 4 O at 2.13 Å
O ×2 at 0.0000 0.5000 0.0000; neighbours 2 Au at 2.13 Å, 4 Ba at 2.81 Å
Volume 66.4 Å³ per formula unit, formation energy -6.12 eV per formula unit
Same arrangement of atoms: CuCeN2, AgBaO2, CuThN2, NaCuO2

# Relaxed crystal structures (±0.7 kcal/mol per atom)

### BaAuO2
Space group C2/m (No. 12), 16 atoms in the conventional cell
Cell: a = 7.281 Å, b = 10.105 Å, c = 3.838 Å, β = 90.24 °
Ba ×4; neighbours 6 O at 2.69–2.73 Å
Au ×2; neighbours 2 O at 2.02 Å
Au ×2; neighbours 4 O at 2.01–2.03 Å
O ×4; neighbours 2 Au at 2.02 Å, 2 Ba at 2.73 Å
O ×4; neighbours 1 Au at 2.01 Å, 4 Ba at 2.69 Å
Volume 70.6 Å³ per formula unit, formation energy -149 kcal/mol

### BaAu2O4
Space group I4_1/a (No. 88), 28 atoms in the conventional cell
Cell: a = 6.402 Å, c = 10.216 Å
Ba ×4; neighbours 8 O at 2.73–2.75 Å
Au ×8; neighbours 4 O at 1.99 Å
O ×16; neighbours 2 Au at 1.99 Å, 2 Ba at 2.73–2.75 Å
Volume 104.7 Å³ per formula unit, formation energy -192 kcal/mol

### BaAu2S4O16
Space group C2/m (No. 12), 46 atoms in the conventional cell
Cell: a = 9.411 Å, b = 9.053 Å, c = 8.993 Å, β = 110.74 °
Ba ×2; neighbours 8 O at 2.69–2.74 Å
Au ×2; neighbours 4 O at 1.98 Å
Au ×2; neighbours 4 O at 1.97 Å
S ×8; neighbours 4 O at 1.43–1.53 Å
O ×8; neighbours 1 S at 1.53 Å, 1 Au at 1.97 Å
O ×8; neighbours 1 S at 1.43 Å, 1 Ba at 2.69 Å
O ×8; neighbours 1 S at 1.53 Å, 1 Au at 1.98 Å
O ×8; neighbours 1 S at 1.43 Å, 1 Ba at 2.74 Å
Volume 358.3 Å³ per formula unit, formation energy -753 kcal/mol